# Relaxed crystal structure (calculated, ±3 kJ/mol per atom)

Li2MnO2F
Space group C2/c (No. 15), 48 atoms in the conventional cell
Cell: a = 5.239 Å, b = 8.540 Å, c = 9.610 Å, β = 96.63 °
Li ×4; neighbours 4 O at 2.02–2.19 Å, 2 F at 2.10 Å
Li ×4; neighbours 4 O at 2.04–2.10 Å, 2 F at 2.16 Å
Li ×4; neighbours 4 O at 2.01–2.11 Å, 2 F at 2.25 Å
Li ×4; neighbours 2 F at 2.00 Å, 4 O at 2.06–2.27 Å
Mn ×8; neighbours 4 O at 1.86–2.09 Å, 2 F at 2.04–2.32 Å, 2 Mn at 2.77–2.81 Å
O ×8; neighbours 2 Mn at 1.86–2.09 Å, 4 Li at 2.01–2.19 Å
O ×8; neighbours 2 Mn at 1.90 Å, 4 Li at 2.02–2.27 Å
F ×8; neighbours 4 Li at 2.00–2.25 Å, 2 Mn at 2.04–2.32 Å
Volume 53.4 Å³ per formula unit, formation energy -1402 kJ/mol

* * *

# Relaxed crystal structures (±0.03 eV/atom)

Li4Mn3OF11
Space group P1 (No. 1), 19 atoms in the conventional cell
Cell: a = 5.806 Å, b = 5.901 Å, c = 5.995 Å, α = 100.88 °, β = 100.46 °, γ = 99.41 °
Li ×1 at 0.8732 0.6720 0.4020
Li ×1 at 0.6680 0.3854 0.8517
Li ×1 at 0.3933 0.8744 0.6820
Li ×1 at 0.1406 0.3313 0.5919
Mn ×1 at 0.5796 0.1453 0.3389
Mn ×1 at 0.2922 0.6221 0.1112
Mn ×1 at 0.0007 0.9899 0.9977
O ×1 at 0.3141 0.9492 0.1303
F ×1 at 0.9010 0.6561 0.0519
F ×1 at 0.9564 0.1217 0.2867
F ×1 at 0.5556 0.4007 0.1956
F ×1 at 0.8114 0.3766 0.5751
F ×1 at 0.6275 0.8561 0.4137
F ×1 at 0.3942 0.1804 0.5954
F ×1 at 0.7000 0.0458 0.8859
F ×1 at 0.2062 0.6018 0.3928
F ×1 at 0.4106 0.6138 0.8444
F ×1 at 0.0476 0.8623 0.7077
F ×1 at 0.1279 0.3150 0.9450
Volume 194.2 Å³ per formula unit, formation energy -2.846 eV/atom

Li3Mn3O5F3
Space group P1 (No. 1), 14 atoms in the conventional cell
Cell: a = 5.674 Å, b = 5.759 Å, c = 5.852 Å, α = 92.83 °, β = 118.94 °, γ = 116.71 °
Li ×1 at 0.0097 0.0260 0.9912
Li ×1 at 0.2427 0.6199 0.8717
Li ×1 at 0.4947 0.2271 0.7527
Mn ×1 at 0.7499 0.1310 0.3814
Mn ×1 at 0.7494 0.6122 0.3882
Mn ×1 at 0.2502 0.6263 0.3751
O ×1 at 0.7551 0.3855 0.5957
O ×1 at 0.3025 0.4247 0.1605
O ×1 at 0.7173 0.8707 0.5774
O ×1 at 0.7817 0.3785 0.1759
O ×1 at 0.1973 0.8275 0.5878
F ×1 at 0.2575 0.3787 0.6395
F ×1 at 0.2453 0.8706 0.1067
F ×1 at 0.7467 0.8713 0.1461
Volume 140.5 Å³ per formula unit, formation energy -2.404 eV/atom

LiMnOF2
Space group Pnma (No. 62), 20 atoms in the conventional cell
Cell: a = 6.461 Å, b = 3.656 Å, c = 9.991 Å
Li ×4 at 0.0578 0.7500 0.3121
Mn ×4 at 0.1668 0.7500 0.9915
O ×4 at 0.3844 0.7500 0.4584
F ×4 at 0.4120 0.7500 0.8933
F ×4 at 0.2672 0.7500 0.1808
Volume 59.0 Å³ per formula unit, formation energy -2.624 eV/atom